Crystal structures (computed, ±1.2 kcal/mol per atom)

KNiN
Space group Cm (No. 8), 6 atoms in the conventional cell
Cell: a = 5.628 Å, b = 3.232 Å, c = 5.435 Å, β = 110.63 °
K ×2; neighbours 4 N at 2.84–2.94 Å
Ni ×2; neighbours 3 N at 1.89 Å
N ×2; neighbours 3 Ni at 1.89 Å, 4 K at 2.84–2.94 Å
Volume 46.3 Å³ per formula unit, formation energy 21 kcal/mol

Rb2SmAuCl6
Space group Fm-3m (No. 225), 40 atoms in the conventional cell
Cell: a = 10.668 Å
Rb ×8; neighbours 12 Cl at 3.77 Å
Sm ×4; neighbours 6 Cl at 2.65 Å
Au ×4; neighbours 6 Cl at 2.68 Å
Cl ×24; neighbours 1 Sm at 2.65 Å, 1 Au at 2.68 Å, 4 Rb at 3.77 Å
Volume 303.5 Å³ per formula unit, formation energy -440 kcal/mol

Li6SmB3O9
Space group P2_1/c (No. 14), 76 atoms in the conventional cell
Cell: a = 7.211 Å, b = 16.398 Å, c = 6.672 Å, β = 105.48 °
Li ×4; neighbours 5 O at 1.91–2.37 Å
Li ×4; neighbours 4 O at 1.88–2.23 Å
Li ×4; neighbours 4 O at 1.89–2.07 Å
Li ×4; neighbours 5 O at 1.95–2.32 Å
Li ×4; neighbours 5 O at 2.00–2.20 Å
Li ×4; neighbours 4 O at 1.85–1.93 Å
Sm ×4; neighbours 8 O at 2.34–2.54 Å
B ×4; neighbours 3 O at 1.36–1.39 Å
B ×4; neighbours 3 O at 1.37–1.39 Å
B ×4; neighbours 3 O at 1.35–1.39 Å
O ×4; neighbours 1 B at 1.35 Å, 4 Li at 1.87–2.08 Å
O ×4; neighbours 1 B at 1.38 Å, 3 Li at 1.99–2.20 Å, 1 Sm at 2.42 Å
O ×4; neighbours 1 B at 1.38 Å, 1 Li at 2.03 Å, 2 Sm at 2.34–2.39 Å
O ×4; neighbours 1 B at 1.39 Å, 3 Li at 1.85–2.04 Å, 1 Sm at 2.44 Å
O ×4; neighbours 1 B at 1.36 Å, 4 Li at 1.89–2.37 Å
O ×4; neighbours 1 B at 1.37 Å, 4 Li at 1.88–2.32 Å
O ×4; neighbours 1 B at 1.39 Å, 3 Li at 1.92–2.22 Å, 1 Sm at 2.41 Å
O ×4; neighbours 1 B at 1.39 Å, 2 Li at 2.08–2.23 Å, 2 Sm at 2.38–2.54 Å
O ×4; neighbours 1 B at 1.39 Å, 3 Li at 1.95–2.14 Å, 1 Sm at 2.40 Å
Volume 190.1 Å³ per formula unit, formation energy -1207 kcal/mol

TbAu3
Space group Pmmn (No. 59), 8 atoms in the conventional cell
Cell: a = 4.951 Å, b = 6.107 Å, c = 5.082 Å
Tb ×2; neighbours 12 Au at 2.97–3.05 Å, 4 Tb at 4.24 Å
Au ×2; neighbours 8 Au at 2.88–3.05 Å, 4 Tb at 3.00–3.05 Å
Au ×4; neighbours 8 Au at 2.88–3.14 Å, 4 Tb at 2.97–3.03 Å
Volume 76.8 Å³ per formula unit, formation energy -62 kcal/mol

H3PO3
Space group Pna2_1 (No. 33), 56 atoms in the conventional cell
Cell: a = 7.744 Å, b = 11.594 Å, c = 6.536 Å
P ×4; neighbours 3 O at 1.61–1.64 Å
P ×4; neighbours 3 O at 1.62–1.64 Å
H ×4; neighbours 1 O at 0.98 Å
H ×4; neighbours 1 O at 0.98 Å
H ×4; neighbours 1 O at 0.97 Å
H ×4; neighbours 1 O at 0.97 Å
H ×4; neighbours 1 O at 0.98 Å
H ×4; neighbours 1 O at 0.98 Å
O ×4; neighbours 1 H at 0.98 Å, 1 P at 1.62 Å
O ×4; neighbours 1 H at 0.98 Å, 1 P at 1.61 Å
O ×4; neighbours 1 H at 0.97 Å, 1 P at 1.64 Å
O ×4; neighbours 1 H at 0.97 Å, 1 P at 1.64 Å
O ×4; neighbours 1 H at 0.98 Å, 1 P at 1.62 Å
O ×4; neighbours 1 H at 0.98 Å, 1 P at 1.62 Å
Volume 73.4 Å³ per formula unit, formation energy -215 kcal/mol

MgCu2P2O7
Space group P1 (No. 1), 12 atoms in the conventional cell
Cell: a = 5.467 Å, b = 5.548 Å, c = 6.017 Å, α = 75.46 °, β = 67.64 °, γ = 82.13 °
Mg ×1; neighbours 6 O at 1.98–2.21 Å
Cu ×1; neighbours 2 O at 1.85 Å
Cu ×1; neighbours 2 O at 1.88 Å
P ×1; neighbours 4 O at 1.49–1.61 Å
P ×1; neighbours 4 O at 1.50–1.60 Å
O ×1; neighbours 1 P at 1.50 Å, 1 Mg at 2.06 Å
O ×1; neighbours 1 P at 1.52 Å, 1 Cu at 1.85 Å, 1 Mg at 2.09 Å
O ×1; neighbours 1 P at 1.49 Å, 1 Mg at 1.98 Å
O ×1; neighbours 1 P at 1.54 Å, 1 Cu at 1.89 Å, 1 Mg at 2.06 Å
O ×1; neighbours 2 P at 1.60 Å
O ×1; neighbours 1 P at 1.53 Å, 1 Cu at 1.88 Å, 1 Mg at 2.21 Å
O ×1; neighbours 1 P at 1.53 Å, 1 Cu at 1.85 Å, 1 Mg at 2.09 Å
Volume 163.2 Å³ per formula unit, formation energy -600 kcal/mol

La3Ru4Sn13
Space group Pm-3n (No. 223), 40 atoms in the conventional cell
Cell: a = 9.731 Å
La ×6; neighbours 12 Sn at 3.40–3.45 Å, 4 Ru at 3.44 Å, 2 La at 4.87 Å
Sn ×24; neighbours 2 Ru at 2.65 Å, 4 Sn at 3.00–3.32 Å, 3 La at 3.40–3.45 Å
Sn ×2; neighbours 12 Sn at 3.29 Å
Ru ×8; neighbours 6 Sn at 2.65 Å, 3 La at 3.44 Å
Volume 460.7 Å³ per formula unit, formation energy -245 kcal/mol

Cs2NaErCl6
Space group Fm-3m (No. 225), 40 atoms in the conventional cell
Cell: a = 10.603 Å
Cs ×8; neighbours 12 Cl at 3.75 Å
Na ×4; neighbours 6 Cl at 2.71 Å
Er ×4; neighbours 6 Cl at 2.59 Å
Cl ×24; neighbours 1 Er at 2.59 Å, 1 Na at 2.71 Å, 4 Cs at 3.75 Å
Volume 298.0 Å³ per formula unit, formation energy -578 kcal/mol